Relaxed crystal structure (computed, from a machine-learned potential, ±0.03 eV per atom)

### CrFeS2
Space group P-3m1 (No. 164), 4 atoms in the conventional cell
Cell: a = 3.445 Å, c = 5.769 Å
Cr ×1 at 0.0000 0.0000 0.5000; neighbours 6 S at 2.44 Å
Fe ×1 at 0.0000 0.0000 0.0000; neighbours 6 S at 2.48 Å
S ×2 at 0.3333 0.6667 0.2555; neighbours 3 Cr at 2.44 Å, 3 Fe at 2.48 Å
Volume 59.3 Å³ per formula unit, formation energy -2.48 eV per formula unit
Same arrangement of atoms: LiTiSe2, AgScSe2, LiVS2, CdInS2